Crystal structures (calculated, ±0.9 kcal/mol per atom)

### NaHf4P5SO24
Space group P1 (No. 1), 105 atoms in the conventional cell
Cell: a = 8.790 Å, b = 8.793 Å, c = 22.624 Å, α = 89.92 °, β = 89.95 °, γ = 60.09 °
Na: neighbours 6 O at 2.42–2.68 Å
Hf: neighbours 6 O at 1.97–2.20 Å
P: neighbours 4 O at 1.50–1.55 Å
S: neighbours 4 O at 1.46 Å
O: neighbours 0 to 1 P at 1.50–1.55 Å, 1 Hf at 1.97–2.20 Å, 0 to 1 S at 1.46 Å, 0 to 1 Na at 2.42–2.68 Å
Volume 505.2 Å³ per formula unit, formation energy -2385 kcal/mol

### KAu5P2S8
Space group P2_1/c (No. 14), 64 atoms in the conventional cell
Cell: a = 9.946 Å, b = 13.589 Å, c = 11.763 Å, β = 106.31 °
K ×4 at 0.3137 0.2395 0.6661; neighbours 9 S at 3.18–3.97 Å
P ×4 at 0.0681 0.1813 0.8828; neighbours 4 S at 2.02–2.12 Å
P ×4 at 0.5908 0.0578 0.2841; neighbours 4 S at 2.03–2.13 Å
Au ×4 at 0.8838 0.4518 0.5497; neighbours 2 S at 2.30–2.31 Å
Au ×4 at 0.2298 0.7383 0.0459; neighbours 2 S at 2.31 Å
Au ×4 at 0.7599 0.2523 0.6984; neighbours 2 S at 2.33 Å
Au ×4 at 0.0532 0.9113 0.6447; neighbours 2 S at 2.31 Å
Au ×4 at 0.5605 0.0944 0.5708; neighbours 2 S at 2.30 Å
S ×4 at 0.0092 0.6951 0.4670; neighbours 1 P at 2.12 Å, 2 Au at 2.30–2.31 Å, 1 K at 3.28 Å
S ×4 at 0.7612 0.9067 0.0656; neighbours 1 P at 2.03 Å, 1 Au at 2.31 Å, 2 K at 3.46–3.97 Å
S ×4 at 0.4114 0.6272 0.3691; neighbours 1 P at 2.03 Å, 1 Au at 2.34 Å, 1 K at 3.40 Å
S ×4 at 0.0774 0.8754 0.2583; neighbours 1 P at 2.02 Å, 1 Au at 2.33 Å
S ×4 at 0.5765 0.4651 0.2574; neighbours 1 P at 2.03 Å, 1 Au at 2.30 Å, 1 K at 3.76 Å
S ×4 at 0.7687 0.9867 0.3745; neighbours 1 P at 2.03 Å, 1 Au at 2.31 Å, 1 K at 3.18 Å
S ×4 at 0.4529 0.6712 0.1066; neighbours 1 P at 2.13 Å, 2 Au at 2.30 Å, 1 K at 3.24 Å
S ×4 at 0.1444 0.3181 0.8627; neighbours 1 P at 2.05 Å, 1 Au at 2.32 Å, 2 K at 3.39–3.58 Å
Volume 381.5 Å³ per formula unit, formation energy -109 kcal/mol

### UMo2O8
Space group Pban (No. 50), 44 atoms in the conventional cell, origin choice 2
Cell: a = 7.312 Å, b = 20.029 Å, c = 4.109 Å
U ×4 at 0.2500 0.5144 0.5000; neighbours 7 O at 2.05–2.38 Å
Mo ×8 at 0.0025 0.3395 0.4047; neighbours 6 O at 1.69–2.41 Å
O ×4 at 0.2500 0.8669 0.5000; neighbours 2 Mo at 1.97 Å, 1 U at 2.38 Å
O ×4 at 0.0419 0.7500 0.5000; neighbours 2 Mo at 1.86 Å
O ×8 at 0.0018 0.1601 0.0078; neighbours 2 Mo at 1.69–2.41 Å
O ×4 at 0.2500 0.1727 0.5000; neighbours 2 Mo at 1.87 Å
O ×4 at 0.2500 0.9835 0.0000; neighbours 2 U at 2.05 Å
O ×8 at 0.4622 0.0631 0.4908; neighbours 1 Mo at 2.00 Å, 2 U at 2.20–2.32 Å
Volume 150.4 Å³ per formula unit, formation energy -631 kcal/mol

### V2P3O12
Space group P-1 (No. 2), 34 atoms in the conventional cell
Cell: a = 8.241 Å, b = 8.274 Å, c = 8.519 Å, α = 61.38 °, β = 61.38 °, γ = 60.32 °
V ×2 at 0.3619 0.8709 0.9096; neighbours 6 O at 1.79–1.92 Å
V ×2 at 0.8540 0.3640 0.4248; neighbours 6 O at 1.81–1.94 Å
P ×2 at 0.0291 0.2508 0.7485; neighbours 4 O at 1.51–1.56 Å
P ×2 at 0.4775 0.5312 0.7481; neighbours 4 O at 1.51–1.55 Å
P ×2 at 0.7504 0.9701 0.7516; neighbours 4 O at 1.50–1.56 Å
O ×2 at 0.1259 0.8195 0.0747; neighbours 1 P at 1.51 Å, 1 V at 1.89 Å
O ×2 at 0.7317 0.1656 0.5987; neighbours 1 P at 1.50 Å, 1 V at 1.94 Å
O ×2 at 0.3970 0.7290 0.7805; neighbours 1 P at 1.54 Å, 1 V at 1.81 Å
O ×2 at 0.7665 0.9074 0.2386; neighbours 1 P at 1.56 Å, 1 V at 1.79 Å
O ×2 at 0.3140 0.5312 0.7068; neighbours 1 P at 1.55 Å, 1 V at 1.81 Å
O ×2 at 0.0138 0.2571 0.5740; neighbours 1 P at 1.53 Å, 1 V at 1.87 Å
O ×2 at 0.5051 0.3654 0.9265; neighbours 1 P at 1.51 Å, 1 V at 1.92 Å
O ×2 at 0.3366 0.4698 0.4186; neighbours 1 P at 1.51 Å, 1 V at 1.94 Å
O ×2 at 0.5951 0.9026 0.7666; neighbours 1 P at 1.56 Å, 1 V at 1.79 Å
O ×2 at 0.9493 0.8123 0.7197; neighbours 1 P at 1.50 Å, 1 V at 1.93 Å
O ×2 at 0.9799 0.5575 0.2621; neighbours 1 P at 1.51 Å, 1 V at 1.92 Å
O ×2 at 0.6876 0.9911 0.9441; neighbours 1 P at 1.54 Å, 1 V at 1.85 Å
Volume 210.1 Å³ per formula unit, formation energy -934 kcal/mol